Crystal structures (computed, ±0.03 eV/atom)

CaSiO3
Space group Pm-3m (No. 221), 5 atoms in the conventional cell
Cell: a = 3.557 Å
Ca ×1 at 0.5000 0.5000 0.5000; neighbours 12 O at 2.52 Å
Si ×1 at 0.0000 0.0000 0.0000; neighbours 6 O at 1.78 Å
O ×3 at 0.0000 0.5000 0.0000; neighbours 2 Si at 1.78 Å, 4 Ca at 2.52 Å
Volume 45.0 Å³ per formula unit, formation energy -3.219 eV/atom

---

Cd2S2O9
Space group P2_1/c (No. 14), 104 atoms in the conventional cell
Cell: a = 11.268 Å, b = 10.746 Å, c = 13.962 Å, β = 100.67 °
Cd ×4 at 0.3726 0.3678 0.0106; neighbours 6 O at 2.14–2.54 Å
Cd ×4 at 0.2547 0.3319 0.7522; neighbours 5 O at 2.16–2.57 Å
Cd ×4 at 0.1176 0.1420 0.9939; neighbours 7 O at 2.20–2.62 Å
Cd ×4 at 0.1811 0.6902 0.0450; neighbours 4 O at 2.16–2.36 Å
S ×4 at 0.3789 0.1070 0.0816; neighbours 3 O at 1.49–1.64 Å
S ×4 at 0.0988 0.4239 0.9221; neighbours 3 O at 1.53–1.55 Å
S ×4 at 0.5445 0.3939 0.8343; neighbours 3 O at 1.50–1.58 Å
S ×4 at 0.9074 0.0764 0.8379; neighbours 3 O at 1.50–1.57 Å
O ×4 at 0.2930 0.2185 0.1110; neighbours 1 S at 1.64 Å, 3 Cd at 2.16–2.46 Å
O ×4 at 0.4646 0.1837 0.0366; neighbours 1 S at 1.49 Å, 1 Cd at 2.23 Å
O ×4 at 0.2907 0.0436 0.0028; neighbours 1 S at 1.50 Å, 1 Cd at 2.20 Å
O ×4 at 0.1811 0.3236 0.8883; neighbours 1 S at 1.55 Å, 3 Cd at 2.21–2.62 Å
O ×4 at 0.0293 0.3460 0.9851; neighbours 1 S at 1.53 Å, 2 Cd at 2.36–2.40 Å
O ×4 at 0.1939 0.4976 0.9929; neighbours 1 S at 1.54 Å, 2 Cd at 2.21–2.42 Å
O ×4 at 0.5706 0.5286 0.8577; neighbours 1 S at 1.50 Å, 1 Cd at 2.14 Å
O ×4 at 0.6252 0.3180 0.9122; neighbours 1 S at 1.52 Å, 1 Cd at 2.16 Å
O ×4 at 0.4159 0.3747 0.8612; neighbours 1 S at 1.58 Å, 2 Cd at 2.19–2.23 Å
O ×4 at 0.8891 0.9351 0.8502; neighbours 1 S at 1.55 Å, 2 Cd at 2.24–2.34 Å
O ×4 at 0.8961 0.1263 0.9413; neighbours 1 S at 1.57 Å, 2 Cd at 2.18–2.47 Å
O ×4 at 0.0389 0.0944 0.8375; neighbours 1 S at 1.50 Å, 1 Cd at 2.26 Å
O ×4 at 0.3043 0.1047 0.8031; neighbours 1 O at 1.20 Å, 1 Cd at 2.57 Å
O ×4 at 0.4081 0.0817 0.8375; neighbours 1 O at 1.20 Å
O ×4 at 0.1653 0.6093 0.2225; neighbours 1 O at 1.21 Å
O ×4 at 0.2800 0.7402 0.8858; neighbours 1 O at 1.20 Å
O ×4 at 0.0895 0.6489 0.2652; neighbours 1 O at 1.21 Å
O ×4 at 0.3378 0.6631 0.8517; neighbours 1 O at 1.20 Å
Volume 207.7 Å³ per formula unit, formation energy -1.002 eV/atom

---

K8MnZr6Br20
Space group Fm-3m (No. 225), 140 atoms in the conventional cell
Cell: a = 16.191 Å
K ×32 at 0.8598 0.8598 0.3598; neighbours 10 Br at 3.08–3.86 Å
Zr ×24 at 0.6494 0.0000 0.5000; neighbours 5 Br at 2.75–2.83 Å
Mn ×4 at 0.5000 0.5000 0.0000
Br ×48 at 0.5000 0.1687 0.6687; neighbours 2 Zr at 2.75 Å, 4 K at 3.86 Å
Br ×24 at 0.8241 0.0000 0.5000; neighbours 1 Zr at 2.83 Å, 4 K at 3.26 Å
Br ×8 at 0.7500 0.7500 0.2500; neighbours 4 K at 3.08 Å
Volume 1061.0 Å³ per formula unit, formation energy -1.694 eV/atom

---

Li3MnVP3O12
Space group P1 (No. 1), 80 atoms in the conventional cell
Cell: a = 8.381 Å, b = 8.728 Å, c = 12.270 Å, α = 84.27 °, β = 89.20 °, γ = 89.37 °
Li: neighbours 3 to 5 O at 1.84–2.48 Å
Mn: neighbours 6 O at 1.85–2.25 Å
V: neighbours 6 O at 1.75–2.08 Å
P: neighbours 4 O at 1.49–1.59 Å
O: neighbours 1 P at 1.49–1.59 Å, 0 to 1 V at 1.75–2.08 Å, 0 to 2 Li at 1.84–2.48 Å, 0 to 1 Mn at 1.85–2.25 Å
Volume 223.2 Å³ per formula unit, formation energy -2.553 eV/atom

---

CuCrZrS4
Space group P2/m (No. 10), 7 atoms in the conventional cell
Cell: a = 5.862 Å, b = 3.556 Å, c = 6.083 Å, β = 91.21 °
Zr ×1 at 0.5000 0.5000 0.0000; neighbours 6 S at 2.53 Å
Cr ×1 at 0.5000 0.0000 0.5000; neighbours 6 S at 2.45 Å
Cu ×1 at 0.0000 0.0000 0.5000; neighbours 6 S at 2.41–2.54 Å
S ×2 at 0.7484 0.0000 0.1810; neighbours 1 Cu at 2.41 Å, 1 Cr at 2.45 Å, 2 Zr at 2.53 Å
S ×2 at 0.7394 0.5000 0.6570; neighbours 2 Cr at 2.45 Å, 1 Zr at 2.54 Å, 2 Cu at 2.54 Å
Volume 126.8 Å³ per formula unit, formation energy -1.128 eV/atom

---

SnBr4
Space group P2_1/c (No. 14), 20 atoms in the conventional cell
Cell: a = 10.172 Å, b = 6.857 Å, c = 10.265 Å, β = 102.14 °
Sn ×4 at 0.7527 0.9193 0.1298; neighbours 4 Br at 2.43 Å
Br ×4 at 0.8115 0.0884 0.9417; neighbours 1 Sn at 2.43 Å
Br ×4 at 0.9439 0.5772 0.8179; neighbours 1 Sn at 2.44 Å
Br ×4 at 0.6866 0.9150 0.5682; neighbours 1 Sn at 2.43 Å
Br ×4 at 0.5646 0.4128 0.6933; neighbours 1 Sn at 2.44 Å
Volume 175.0 Å³ per formula unit, formation energy -0.769 eV/atom